# Crystal structures (computed, from a machine-learned potential, ±0.03 eV/atom)

### LiV3OF11
Space group P1 (No. 1), 32 atoms in the conventional cell
Cell: a = 5.141 Å, b = 5.255 Å, c = 16.149 Å, α = 98.81 °, β = 91.22 °, γ = 90.22 °
Li ×1 at 0.7479 0.3489 0.1844; neighbours 3 F at 1.79–1.89 Å, 1 O at 1.98 Å
Li ×1 at 0.2513 0.6917 0.8287; neighbours 4 F at 1.76–1.91 Å
V ×1 at 0.5406 0.4628 0.9943; neighbours 1 O at 1.59 Å, 5 F at 1.79–2.09 Å
V ×1 at 0.4971 0.2024 0.3624; neighbours 6 F at 1.71–1.90 Å
V ×1 at 0.0091 0.3216 0.6454; neighbours 6 F at 1.70–1.92 Å
V ×1 at 0.0019 0.7035 0.3623; neighbours 6 F at 1.76–1.96 Å
V ×1 at 0.5120 0.8221 0.6448; neighbours 6 F at 1.70–1.93 Å
V ×1 at 0.0314 0.9945 0.0108; neighbours 2 O at 1.61–2.13 Å, 4 F at 1.89–2.00 Å
O ×1 at 0.7081 0.2072 0.9735; neighbours 2 V at 1.59–2.13 Å
O ×1 at 0.9700 0.1296 0.1044; neighbours 1 V at 1.61 Å, 1 Li at 1.98 Å
F ×1 at 0.8153 0.0369 0.6747; neighbours 2 V at 1.92 Å
F ×1 at 0.3140 0.1155 0.6266; neighbours 2 V at 1.91 Å
F ×1 at 0.4077 0.2686 0.4651; neighbours 1 V at 1.71 Å
F ×1 at 0.1112 0.4097 0.7522; neighbours 1 V at 1.78 Å, 1 Li at 1.91 Å
F ×1 at 0.5879 0.1485 0.2547; neighbours 1 V at 1.79 Å, 1 Li at 1.86 Å
F ×1 at 0.9052 0.2533 0.5439; neighbours 1 V at 1.70 Å
F ×1 at 0.5038 0.5423 0.8906; neighbours 1 V at 1.79 Å, 1 Li at 1.87 Å
F ×1 at 0.8035 0.4055 0.3864; neighbours 2 V at 1.90–1.96 Å
F ×1 at 0.7078 0.5326 0.6708; neighbours 2 V at 1.92 Å
F ×1 at 0.8287 0.6788 0.0168; neighbours 2 V at 1.86–1.97 Å
F ×1 at 0.2183 0.3006 0.9804; neighbours 2 V at 1.85–2.00 Å
F ×1 at 0.3095 0.4934 0.3372; neighbours 2 V at 1.90–1.95 Å
F ×1 at 0.2067 0.6116 0.6217; neighbours 2 V at 1.91 Å
F ×1 at 0.1051 0.7809 0.4681; neighbours 1 V at 1.76 Å
F ×1 at 0.4211 0.8750 0.7521; neighbours 1 V at 1.79 Å, 1 Li at 1.90 Å
F ×1 at 0.5169 0.4592 0.1046; neighbours 1 V at 1.79 Å, 1 Li at 1.89 Å
F ×1 at 0.8981 0.6147 0.2514; neighbours 1 Li at 1.79 Å, 1 V at 1.85 Å
F ×1 at 0.6079 0.7604 0.5438; neighbours 1 V at 1.70 Å
F ×1 at 0.0268 0.8766 0.8924; neighbours 1 Li at 1.76 Å, 1 V at 1.92 Å
F ×1 at 0.6887 0.9098 0.3810; neighbours 2 V at 1.89–1.95 Å
F ×1 at 0.3417 0.8108 0.0238; neighbours 2 V at 1.89–2.09 Å
F ×1 at 0.1955 0.9976 0.3331; neighbours 2 V at 1.89–1.96 Å
Volume 215.5 Å³ per formula unit, formation energy -2.884 eV/atom

---

### LiV2O5F
Space group P2_12_12 (No. 18), 36 atoms in the conventional cell
Cell: a = 4.880 Å, b = 13.565 Å, c = 5.511 Å
Li ×2 at 0.5000 0.0000 0.1306; neighbours 4 O at 2.04–2.24 Å, 2 F at 2.05 Å
Li ×2 at 0.0000 0.0000 0.4269; neighbours 2 F at 1.99 Å, 4 O at 2.04–2.10 Å
V ×4 at 0.5270 0.8304 0.6055; neighbours 5 O at 1.68–2.22 Å, 1 F at 1.87 Å
V ×4 at 0.9859 0.8444 0.9381; neighbours 6 O at 1.61–2.34 Å
O ×4 at 0.8464 0.9159 0.1363; neighbours 1 V at 1.61 Å, 2 Li at 2.04–2.10 Å
O ×4 at 0.7973 0.9045 0.6488; neighbours 2 V at 1.68–2.01 Å, 1 Li at 2.04 Å
O ×4 at 0.2854 0.9000 0.8679; neighbours 2 V at 1.69–2.09 Å, 1 Li at 2.24 Å
O ×4 at 0.1342 0.7483 0.6107; neighbours 3 V at 1.68–2.34 Å
O ×4 at 0.6350 0.7586 0.8756; neighbours 3 V at 1.85–2.10 Å
F ×4 at 0.3323 0.9159 0.4015; neighbours 1 V at 1.87 Å, 2 Li at 1.99–2.05 Å
Volume 91.2 Å³ per formula unit, formation energy -2.471 eV/atom

---

### LiV3OF11
Space group P1 (No. 1), 32 atoms in the conventional cell
Cell: a = 4.797 Å, b = 5.413 Å, c = 14.396 Å, α = 97.26 °, β = 90.40 °, γ = 90.16 °
Li ×1 at 0.5491 0.5170 0.4963; neighbours 5 F at 1.93–2.37 Å, 1 O at 2.02 Å
Li ×1 at 0.0259 0.9874 0.4996; neighbours 5 F at 1.90–2.23 Å, 1 O at 2.10 Å
V ×1 at 0.5100 0.1356 0.3237; neighbours 5 F at 1.69–1.96 Å, 1 O at 1.93 Å
V ×1 at 0.0087 0.3629 0.6780; neighbours 6 F at 1.68–1.94 Å
V ×1 at 0.5051 0.5024 1.0000; neighbours 6 F at 1.72–1.92 Å
V ×1 at 0.9942 0.6084 0.3194; neighbours 1 O at 1.65 Å, 5 F at 1.76–2.18 Å
V ×1 at 0.4985 0.8644 0.6677; neighbours 1 O at 1.64 Å, 5 F at 1.80–2.07 Å
V ×1 at 0.0050 0.0015 0.9986; neighbours 6 F at 1.71–1.93 Å
O ×1 at 0.8013 0.3554 0.2922; neighbours 2 V at 1.65–1.93 Å
O ×1 at 0.3646 0.8250 0.5615; neighbours 1 V at 1.64 Å, 2 Li at 2.02–2.10 Å
F ×1 at 0.8217 0.0570 0.6258; neighbours 2 V at 1.94–2.00 Å, 1 Li at 2.06 Å
F ×1 at 0.7035 0.1989 0.9609; neighbours 2 V at 1.92 Å
F ×1 at 0.3110 0.1718 0.7140; neighbours 2 V at 1.89–1.94 Å
F ×1 at 0.8628 0.0174 0.1090; neighbours 1 V at 1.73 Å
F ×1 at 0.6644 0.1782 0.4416; neighbours 1 V at 1.83 Å, 2 Li at 1.98–2.23 Å
F ×1 at 0.8409 0.3505 0.7796; neighbours 1 V at 1.68 Å
F ×1 at 0.3417 0.1417 0.2206; neighbours 1 V at 1.69 Å
F ×1 at 0.1641 0.3247 0.5614; neighbours 1 V at 1.83 Å, 2 Li at 2.03–2.37 Å
F ×1 at 0.3564 0.4873 0.8904; neighbours 1 V at 1.72 Å
F ×1 at 0.8070 0.6976 0.9608; neighbours 2 V at 1.91 Å
F ×1 at 0.7173 0.5406 0.6247; neighbours 2 V at 1.91–2.07 Å, 1 Li at 2.00 Å
F ×1 at 0.2056 0.3059 0.0390; neighbours 2 V at 1.91 Å
F ×1 at 0.3069 0.4364 0.3741; neighbours 2 V at 1.96–1.98 Å, 1 Li at 2.10 Å
F ×1 at 0.2059 0.6525 0.7135; neighbours 2 V at 1.84–1.98 Å
F ×1 at 0.6577 0.5156 0.1090; neighbours 1 V at 1.72 Å
F ×1 at 0.6869 0.8467 0.7752; neighbours 1 V at 1.80 Å
F ×1 at 0.8546 0.6860 0.4445; neighbours 2 Li at 1.90–1.93 Å, 1 V at 1.92 Å
F ×1 at 0.1983 0.6475 0.2215; neighbours 1 V at 1.76 Å
F ×1 at 0.1542 0.9925 0.8905; neighbours 1 V at 1.71 Å
F ×1 at 0.7250 0.8556 0.2870; neighbours 2 V at 1.86–1.96 Å
F ×1 at 0.2241 0.9432 0.3742; neighbours 2 V at 1.92–2.18 Å, 1 Li at 2.03 Å
F ×1 at 0.3080 0.8060 0.0380; neighbours 2 V at 1.92 Å
Volume 185.4 Å³ per formula unit, formation energy -2.885 eV/atom